Crystal structure (calculated, ±0.05 eV/atom)

Li2CePb
Space group Fm-3m (No. 225), 16 atoms in the conventional cell
Cell: a = 6.936 Å
Li ×8 at 0.2500 0.7500 0.7500; neighbours 4 Ce at 3.00 Å, 4 Pb at 3.00 Å
Ce ×4 at 0.0000 0.5000 0.0000; neighbours 8 Li at 3.00 Å, 6 Pb at 3.47 Å, 12 Ce at 4.90 Å
Pb ×4 at 0.0000 0.5000 0.5000; neighbours 8 Li at 3.00 Å, 6 Ce at 3.47 Å
Volume 83.4 Å³ per formula unit, formation energy −0.435 eV/atom